# Crystal structures (computed, ±0.05 eV per atom)

### NiCu
Space group R-3m (No. 166), 6 atoms in the conventional cell
Cell: a = 2.491 Å, c = 12.333 Å
Cu ×3 at 0.3333 0.6667 0.6667; neighbours 6 Cu at 2.49 Å, 6 Ni at 2.51 Å
Ni ×3 at 0.0000 0.0000 0.5000; neighbours 6 Ni at 2.49 Å, 6 Cu at 2.51 Å
Volume 22.1 Å³ per formula unit, formation energy 0.04 eV per formula unit
Same arrangement of atoms: AgAu, RhPt, VAu, PdPt

### PbFe3P2O14
Space group P1 (No. 1), 20 atoms in the conventional cell
Cell: a = 5.247 Å, b = 6.748 Å, c = 6.904 Å, α = 90.91 °, β = 91.31 °, γ = 110.39 °
Fe ×1 at 0.9943 0.9891 0.9800; neighbours 6 O at 1.70–2.01 Å
Fe ×1 at 0.0119 0.9997 0.4853; neighbours 6 O at 1.70–1.99 Å
Fe ×1 at 0.9931 0.4904 0.0002; neighbours 6 O at 1.69–2.13 Å
P ×1 at 0.4066 0.3217 0.7680; neighbours 4 O at 1.52–1.56 Å
P ×1 at 0.5937 0.6804 0.2318; neighbours 4 O at 1.52–1.56 Å
Pb ×1 at 0.0032 0.4993 0.4988; neighbours 8 O at 1.99–3.07 Å
O ×1 at 0.3495 0.1709 0.9362; neighbours 1 P at 1.52 Å, 1 Fe at 1.87 Å
O ×1 at 0.6463 0.8265 0.0605; neighbours 1 P at 1.52 Å, 1 Fe at 1.88 Å
O ×1 at 0.2366 0.4703 0.7892; neighbours 1 P at 1.56 Å, 1 Fe at 1.99 Å, 1 Pb at 2.37 Å
O ×1 at 0.7605 0.5300 0.2159; neighbours 1 P at 1.56 Å, 1 Fe at 2.02 Å, 1 Pb at 2.36 Å
O ×1 at 0.7122 0.4515 0.7738; neighbours 1 P at 1.54 Å, 1 Fe at 2.07 Å, 1 Pb at 2.42 Å
O ×1 at 0.2876 0.5535 0.2321; neighbours 1 P at 1.53 Å, 1 Fe at 2.13 Å, 1 Pb at 2.35 Å
O ×1 at 0.3373 0.2216 0.5632; neighbours 1 P at 1.54 Å, 1 Fe at 1.90 Å, 1 Pb at 3.01 Å
O ×1 at 0.6712 0.7897 0.4336; neighbours 1 P at 1.54 Å, 1 Fe at 1.88 Å, 1 Pb at 3.07 Å
O ×1 at 0.1216 0.9936 0.2569; neighbours 2 Fe at 1.70–2.01 Å
O ×1 at 0.8806 0.0081 0.7517; neighbours 2 Fe at 1.70–1.99 Å
O ×1 at 0.0989 0.7763 0.9516; neighbours 2 Fe at 1.72–1.85 Å
O ×1 at 0.9020 0.2316 0.0552; neighbours 2 Fe at 1.69–1.93 Å
O ×1 at 0.8374 0.1904 0.4411; neighbours 1 Fe at 1.85 Å, 1 Pb at 1.99 Å
O ×1 at 0.1556 0.8053 0.5750; neighbours 1 Fe at 1.83 Å, 1 Pb at 1.99 Å
Volume 229.0 Å³ per formula unit, formation energy -28.13 eV per formula unit

### Rb4Mo5P2O22
Space group C222_1 (No. 20), 132 atoms in the conventional cell
Cell: a = 6.483 Å, b = 19.660 Å, c = 17.251 Å
Rb ×4 at 0.0449 0.0000 0.0000; neighbours 10 O at 3.04–3.37 Å
Rb ×8 at 0.9670 0.2589 0.5989; neighbours 9 O at 2.75–3.75 Å
Rb ×4 at 0.5000 0.4156 0.7500; neighbours 10 O at 2.79–3.32 Å
Mo ×8 at 0.4300 0.1382 0.5918; neighbours 6 O at 1.71–2.33 Å
Mo ×4 at 0.5000 0.2361 0.7500; neighbours 6 O at 1.71–2.28 Å
Mo ×8 at 0.9982 0.4737 0.8577; neighbours 6 O at 1.71–2.41 Å
P ×8 at 0.7799 0.0896 0.7334; neighbours 4 O at 1.50–1.59 Å
O ×8 at 0.8021 0.0277 0.6838; neighbours 1 P at 1.50 Å, 1 Mo at 2.33 Å, 2 Rb at 2.79–3.37 Å
O ×8 at 0.6841 0.0720 0.8118; neighbours 1 P at 1.53 Å, 2 Mo at 2.24–2.41 Å
O ×4 at 0.0000 0.1223 0.7500; neighbours 2 P at 1.59 Å, 2 Rb at 3.75 Å
O ×8 at 0.6683 0.1476 0.6925; neighbours 1 P at 1.52 Å, 2 Mo at 2.28–2.33 Å, 1 Rb at 3.34 Å
O ×8 at 0.5343 0.0487 0.5725; neighbours 2 Mo at 1.91 Å, 1 Rb at 3.15 Å
O ×8 at 0.2093 0.1385 0.5376; neighbours 1 Mo at 1.71 Å, 3 Rb at 3.03–3.52 Å
O ×8 at 0.6036 0.1852 0.5394; neighbours 1 Mo at 1.71 Å, 2 Rb at 2.77–2.95 Å
O ×8 at 0.6626 0.2077 0.8363; neighbours 2 Mo at 1.91–1.94 Å, 1 Rb at 2.83 Å
O ×8 at 0.6742 0.2906 0.7085; neighbours 1 Mo at 1.71 Å, 2 Rb at 2.75–2.80 Å
O ×8 at 0.8328 0.4139 0.8937; neighbours 1 Mo at 1.71 Å, 3 Rb at 3.12–3.32 Å
O ×4 at 0.0000 0.4521 0.7500; neighbours 2 Mo at 1.91 Å, 2 Rb at 3.32 Å
O ×8 at 0.2360 0.4440 0.8841; neighbours 1 Mo at 1.71 Å, 2 Rb at 2.93–3.04 Å
Volume 549.7 Å³ per formula unit, formation energy -74.29 eV per formula unit

### RbYS2
Space group R-3m (No. 166), 12 atoms in the conventional cell
Cell: a = 4.031 Å, c = 22.724 Å
Rb ×3 at 0.0000 0.0000 0.0000; neighbours 6 S at 3.28 Å
Y ×3 at 0.3333 0.6667 0.1667; neighbours 6 S at 2.75 Å
S ×6 at 0.6667 0.3333 0.1018; neighbours 3 Y at 2.75 Å, 3 Rb at 3.28 Å
Volume 106.6 Å³ per formula unit, formation energy -8.74 eV per formula unit
Same arrangement of atoms: KHoO2, Sr2NI, RbSmO2, RbLuO2